Reactions of solids, 0 K (computed)

3 Li2O + NiO = Li6NiO4   38 ± 18 kJ/mol
5 Sb2Se3 + 3 Cs2Se = 2 Cs3Sb5Se9   -403 ± 100 kJ/mol
2 YBr3 + 3 BaBr2 = Ba3Y2Br12   71 ± 12 kJ/mol
2 PdF2 + CsF = CsPd2F5   -95 ± 6 kJ/mol
GeS + 2 CuS = Cu2GeS3   -100 ± 13 kJ/mol
4 ZrF4 + 5 RbF = Rb5Zr4F21   -360 ± 20 kJ/mol
5 Cr2Se3 + K2Se = 2 KCr5Se8   -167 ± 80 kJ/mol
Sb2O5 + 3 Sm2O3 = 2 Sm3SbO7   -409 ± 40 kJ/mol

* * *

3 Li2O + Lu2Te3 -> 3 Li2Te + Lu2O3   -95 ± 10 kcal/mol
3 CdF2 + Ga2Se3 -> 3 CdSe + 2 GaF3   -55 ± 10 kcal/mol
3 Cs2Se + Gd2Te3 -> 3 Cs2Te + Gd2Se3   -47 ± 10 kcal/mol
3 CaF2 + 2 NdCl3 -> 3 CaCl2 + 2 NdF3   -7 ± 3 kcal/mol
CaTe + SrO -> CaO + SrTe   -16 ± 3 kcal/mol
Li2Se + CdCl2 -> 2 LiCl + CdSe   -36 ± 4 kcal/mol

* * *

Isostructural Li6L2O7, L = Ti, Zr and Hf, C2/c (No. 15) (±3 kJ/mol per atom)

| compound | a (Å) | b (Å) | c (Å) | β (°) | L–O distance (Å) | energy of formation (kJ/mol) |
| --- | --- | --- | --- | --- | --- | --- |
| Li6Ti2O7 | 9.920 | 5.699 | 9.621 | 101.1 | 1.83 | -3951 |
| Li6Zr2O7 | 10.384 | 5.956 | 10.159 | 100.2 | 2.03 | -4125 |
| Li6Hf2O7 | 10.351 | 5.938 | 10.108 | 100.3 | 2.02 | -4191 |

* * *

Reactions of solids, 0 K

3 Li2O + Ga2Te3 = 3 Li2Te + Ga2O3   -34 ± 10 kcal/mol
Y2Se3 + 2 GdN = 2 YN + Gd2Se3   -13 ± 7 kcal/mol
SrS + BaBr2 = SrBr2 + BaS   10 ± 3 kcal/mol
Sc2S3 + Y2Te3 = Sc2Te3 + Y2S3   3 ± 7 kcal/mol

* * *

Isostructural LiZO2, Z = V, Cr, Fe and Co, P6_3mc (No. 186) (±0.03 eV per atom)

compound,a (Å),c (Å),volume per formula unit (Å³),formation energy (eV per formula unit)
LiVO2,2.881,9.894,35.6,-9.91
LiCrO2,2.874,9.763,34.9,-9.50
LiFeO2,2.916,9.851,36.3,-7.68
LiCoO2,2.788,9.449,31.8,-6.98

* * *

Reactions of solids, 0 K

Li2O + Ag2Te ⟶ Li2Te + Ag2O
Formation energies (eV): Li2O -6.23; Ag2Te -0.34; Li2Te -3.60; Ag2O -0.36.
ΔE = 1×(-3.60) + 1×(-0.36) − 1×(-6.23) − 1×(-0.34) = 2.61 ± 0.18 eV

Li2O + BaTe ⟶ Li2Te + BaO
Formation energies (eV): Li2O -6.23; BaTe -4.20; Li2Te -3.60; BaO -5.73.
ΔE = 1×(-3.60) + 1×(-5.73) − 1×(-6.23) − 1×(-4.20) = 1.10 ± 0.15 eV

K2Te + BeBr2 ⟶ 2 KBr + BeTe
Formation energies (eV): K2Te -3.56; BeBr2 -3.67; KBr -4.01; BeTe -1.12.
ΔE = 2×(-4.01) + 1×(-1.12) − 1×(-3.56) − 1×(-3.67) = -1.91 ± 0.18 eV

Rb2Se + 2 AgI ⟶ 2 RbI + Ag2Se
Formation energies (eV): Rb2Se -3.75; AgI -0.65; RbI -3.46; Ag2Se -0.43.
ΔE = 2×(-3.46) + 1×(-0.43) − 1×(-3.75) − 2×(-0.65) = -2.30 ± 0.2 eV

3 ZnBr2 + 2 LaCl3 ⟶ 3 ZnCl2 + 2 LaBr3
Formation energies (eV): ZnBr2 -3.3207; LaCl3 -11.1479; ZnCl2 -4.3531; LaBr3 -9.1722.
ΔE = 3×(-4.3531) + 2×(-9.1722) − 3×(-3.3207) − 2×(-11.1479) ≈ 0.85 ± 0.12 eV

BeSe + BaF2 ⟶ BeF2 + BaSe
Formation energies (eV): BeSe -2.11; BaF2 -12.58; BeF2 -10.73; BaSe -4.79.
ΔE = 1×(-10.73) + 1×(-4.79) − 1×(-2.11) − 1×(-12.58) = -0.83 ± 0.15 eV

Al2Te3 + 2 ScN ⟶ 2 AlN + Sc2Te3
Formation energies (eV): Al2Te3 -2.83; ScN -4.27; AlN -3.26; Sc2Te3 -7.16.
ΔE = 2×(-3.26) + 1×(-7.16) − 1×(-2.83) − 2×(-4.27) = -2.31 ± 0.3 eV

3 BaCl2 + 2 GdBr3 ⟶ 3 BaBr2 + 2 GdCl3
Formation energies (eV): BaCl2 -8.966; GdBr3 -8.402; BaBr2 -7.747; GdCl3 -10.527.
ΔE = 3×(-7.747) + 2×(-10.527) − 3×(-8.966) − 2×(-8.402) ≈ -0.59 ± 0.12 eV

3 Na2Te + 2 NdBr3 ⟶ 6 NaBr + Nd2Te3
Formation energies (eV): Na2Te -3.332; NdBr3 -8.723; NaBr -3.680; Nd2Te3 -8.615.
ΔE = 6×(-3.680) + 1×(-8.615) − 3×(-3.332) − 2×(-8.723) ≈ -3.25 ± 0.5 eV

Cs2Te + 2 AgBr ⟶ 2 CsBr + Ag2Te
Formation energies (eV): Cs2Te -3.675; AgBr -0.974; CsBr -4.146; Ag2Te -0.341.
ΔE = 2×(-4.146) + 1×(-0.341) − 1×(-3.675) − 2×(-0.974) ≈ -3.01 ± 0.2 eV